Relaxed crystal structure (calculated, machine-learned potential, ±0.03 eV/atom)

### MgV4O7F5
Space group P1 (No. 1), 17 atoms in the conventional cell
Cell: a = 4.957 Å, b = 5.227 Å, c = 8.842 Å, α = 73.16 °, β = 75.46 °, γ = 64.56 °
Mg ×1 at 0.5625 0.7333 0.1437; neighbours 4 O at 1.96–2.14 Å, 2 F at 1.98–2.17 Å
V ×1 at 0.2160 0.2488 0.2791; neighbours 4 O at 1.61–2.43 Å, 2 F at 1.98–2.00 Å
V ×1 at 0.4320 0.5072 0.5106; neighbours 4 O at 1.61–2.31 Å, 2 F at 1.91–2.01 Å
V ×1 at 0.7060 0.7407 0.7531; neighbours 3 O at 1.64–2.12 Å, 3 F at 1.97–2.03 Å
V ×1 at 0.0073 0.0258 0.9873; neighbours 3 O at 1.65–1.97 Å, 3 F at 1.89–2.20 Å
O ×1 at 0.0794 0.6772 0.5678; neighbours 2 V at 1.61–2.12 Å
O ×1 at 0.1351 0.0686 0.1697; neighbours 2 V at 1.74–1.97 Å, 1 Mg at 2.10 Å
O ×1 at 0.6516 0.1205 0.0733; neighbours 2 V at 1.65–2.43 Å, 1 Mg at 2.14 Å
O ×1 at 0.5896 0.5653 0.6734; neighbours 2 V at 1.64–1.95 Å
O ×1 at 0.4364 0.4285 0.3063; neighbours 2 V at 1.81–1.96 Å, 1 Mg at 2.02 Å
O ×1 at 0.4363 0.8006 0.9382; neighbours 2 V at 1.85–1.94 Å, 1 Mg at 1.96 Å
O ×1 at 0.9445 0.3021 0.4260; neighbours 2 V at 1.61–2.31 Å
F ×1 at 0.0040 0.6051 0.1299; neighbours 1 Mg at 1.98 Å, 2 V at 1.98–2.20 Å
F ×1 at 0.5061 0.8552 0.3679; neighbours 2 V at 2.00 Å, 1 Mg at 2.17 Å
F ×1 at 0.4872 0.1209 0.6254; neighbours 2 V at 1.91–1.97 Å
F ×1 at 0.9960 0.3957 0.8724; neighbours 2 V at 1.89–1.97 Å
F ×1 at 0.9350 0.9383 0.8046; neighbours 2 V at 1.95–2.03 Å
Volume 195.9 Å³ per formula unit, formation energy -2.699 eV/atom

Relaxed crystal structures (±6 kJ/mol per atom)

Dy6Co7Ga21
Space group P4/mbm (No. 127), 68 atoms in the conventional cell
Cell: a = 16.494 Å, c = 4.122 Å
Dy ×4; neighbours 12 Ga at 3.05–3.26 Å, 6 Co at 3.21–3.32 Å, 2 Dy at 4.12 Å
Dy ×8; neighbours 11 Ga at 2.88–3.15 Å, 3 Co at 2.97–3.35 Å, 4 Dy at 4.12–4.20 Å
Ga ×2; neighbours 4 Co at 2.54 Å, 4 Ga at 2.71 Å, 4 Dy at 3.23 Å
Ga ×4; neighbours 3 Co at 2.38–2.42 Å, 2 Dy at 3.09 Å
Ga ×4; neighbours 4 Co at 2.49 Å, 4 Ga at 2.60–2.71 Å, 2 Dy at 3.05 Å
Ga ×8; neighbours 2 Co at 2.38–2.40 Å, 4 Ga at 2.81–2.84 Å, 4 Dy at 3.08–3.15 Å
Ga ×8; neighbours 4 Ga at 2.70–2.93 Å, 2 Co at 2.81 Å, 4 Dy at 2.95 Å
Ga ×8; neighbours 2 Co at 2.47 Å, 4 Ga at 2.59–2.93 Å, 3 Dy at 2.90–3.26 Å
Ga ×8; neighbours 2 Co at 2.45 Å, 4 Ga at 2.60–2.90 Å, 3 Dy at 2.88–3.20 Å
Co ×4; neighbours 7 Ga at 2.38–2.47 Å, 4 Dy at 3.32–3.35 Å
Co ×8; neighbours 7 Ga at 2.38–2.54 Å, 1 Co at 2.65 Å, 3 Dy at 3.21–3.29 Å
Co ×2; neighbours 8 Ga at 2.81 Å, 4 Dy at 2.97 Å
Volume 560.7 Å³ per formula unit, formation energy −1814 kJ/mol
Same arrangement of atoms: Lu6Co7Ga21, Ho6Co7Ga21, Gd6Co7Ga21, Tb6Co7Ga21

BaAlFe4O7
Space group P6_3mc (No. 186), 26 atoms in the conventional cell
Cell: a = 6.000 Å, c = 9.926 Å
Ba ×2; neighbours 12 O at 2.98–3.09 Å
Al ×2; neighbours 6 O at 1.93 Å
Fe ×6; neighbours 4 O at 1.91–1.99 Å, 2 Fe at 2.65 Å
Fe ×2; neighbours 4 O at 1.97–2.00 Å
O ×6; neighbours 2 Fe at 1.91–1.97 Å, 1 Al at 1.93 Å, 2 Ba at 3.00 Å
O ×2; neighbours 4 Fe at 1.99 Å
O ×6; neighbours 2 Fe at 1.93 Å, 1 Al at 1.93 Å, 2 Ba at 2.98–3.09 Å
Volume 154.7 Å³ per formula unit, formation energy −2615 kJ/mol
Same arrangement of atoms: BaMn4AlO7

HoPaOs2
Space group Fm-3m (No. 225), 16 atoms in the conventional cell
Cell: a = 6.812 Å
Ho ×4; neighbours 8 Os at 2.95 Å, 6 Pa at 3.41 Å
Pa ×4; neighbours 8 Os at 2.95 Å, 6 Ho at 3.41 Å, 12 Pa at 4.82 Å
Os ×8; neighbours 4 Pa at 2.95 Å, 4 Ho at 2.95 Å, 6 Os at 3.41 Å
Volume 79.0 Å³ per formula unit, formation energy −94 kJ/mol
Same arrangement of atoms: PaPt2Zn, MgYbRh2

KTlO3
Space group Pm (No. 6), 5 atoms in the conventional cell
Cell: a = 4.369 Å, b = 4.372 Å, c = 4.370 Å, β = 90.02 °
K ×1; neighbours 12 O at 3.08–3.10 Å
Tl ×1; neighbours 6 O at 2.18 Å
O ×1; neighbours 2 Tl at 2.18 Å, 4 K at 3.08–3.10 Å
O ×1; neighbours 2 Tl at 2.18 Å, 4 K at 3.09 Å
O ×1; neighbours 2 Tl at 2.19 Å, 4 K at 3.08 Å
Volume 83.5 Å³ per formula unit, formation energy −185 kJ/mol